Np–O compounds (calculated, from a machine-learned potential, ±0.9 kcal/mol per atom of the compound)

{"compound": "NpO2", "O per Np": "2.00", "formation energy per Np (kcal/mol)": "-254", "formation energy per O (kcal/mol)": "-127"}
{"compound": "Np2O5", "O per Np": "2.50", "formation energy per Np (kcal/mol)": "-260", "formation energy per O (kcal/mol)": "-104"}

4 NpO2 + O2 -> 2 Np2O5: -22 ± 6 kcal/mol, or -11 per O


Lowest-energy products of mixtures of solids, 0 K

3 Np2O5 + 10 Sc = 6 Np + 5 Sc2O3   -3087 ± 60 kJ/mol
BeCl2 + NiCl2: no products of lower energy found
Y2S3 + Ga: no products of lower energy found
5 Ag2O + 2 Np = 10 Ag + Np2O5   -2001 ± 30 kJ/mol
TlI + Ag: no products of lower energy found
CrBr3 + Ac = Cr + AcBr3   -532 ± 10 kJ/mol
3 SnO2 + 4 Mo = 2 Sn + SnMo4O6   -74 ± 20 kJ/mol
AsCl3 + Ce = As + CeCl3   -733 ± 10 kJ/mol